## Relaxed crystal structure (computed, ±1.2 kcal/mol per atom)

ZrH14C2N8F6
Space group P2_1/c (No. 14), 62 atoms in the conventional cell
Cell: a = 6.326 Å, b = 6.149 Å, c = 14.507 Å, β = 99.75 °
Zr ×2; neighbours 6 F at 2.00–2.02 Å
H ×4; neighbours 1 N at 1.01 Å
H ×4; neighbours 1 N at 1.01 Å
H ×4; neighbours 1 N at 1.01 Å
H ×4; neighbours 1 N at 1.01 Å
H ×4; neighbours 1 N at 1.01 Å
H ×4; neighbours 1 N at 1.01 Å
H ×4; neighbours 1 N at 1.02 Å
C ×4; neighbours 3 N at 1.32 Å
N ×4; neighbours 2 H at 1.01 Å, 1 C at 1.33 Å
N ×4; neighbours 2 H at 1.01 Å, 1 C at 1.32 Å
N ×4; neighbours 1 H at 1.01 Å, 1 C at 1.33 Å, 1 N at 1.40 Å
N ×4; neighbours 2 H at 1.01 Å, 1 N at 1.40 Å
F ×4; neighbours 1 Zr at 2.00 Å
F ×4; neighbours 1 Zr at 2.02 Å
F ×4; neighbours 1 Zr at 2.02 Å
Volume 278.1 Å³ per formula unit, formation energy −707 kcal/mol

* * *

## Relaxed crystal structures (±3 kJ/mol per atom)

ZnCuLa4Rh2O12
Space group P-1 (No. 2), 20 atoms in the conventional cell
Cell: a = 5.571 Å, b = 5.696 Å, c = 7.741 Å, α = 90.00 °, β = 90.00 °, γ = 91.71 °
La ×2 at 0.9894 0.5538 0.2506; neighbours 10 O at 2.41–3.33 Å
La ×2 at 0.5137 0.0516 0.2492; neighbours 10 O at 2.40–3.29 Å
Zn ×1 at 0.0000 0.0000 0.5000; neighbours 6 O at 2.03–2.12 Å
Cu ×1 at 0.5000 0.5000 0.0000; neighbours 6 O at 2.00–2.20 Å
Rh ×1 at 0.5000 0.5000 0.5000; neighbours 6 O at 1.97–2.04 Å
Rh ×1 at 0.0000 0.0000 0.0000; neighbours 6 O at 1.96–2.04 Å
O ×2 at 0.0877 0.9805 0.2462; neighbours 1 Rh at 1.97 Å, 1 Zn at 2.03 Å, 4 La at 2.40–3.33 Å
O ×2 at 0.4153 0.4798 0.2506; neighbours 1 Rh at 1.99 Å, 1 Cu at 2.00 Å, 4 La at 2.42–3.29 Å
O ×2 at 0.8110 0.2783 0.0465; neighbours 1 Rh at 1.96 Å, 1 Cu at 2.20 Å, 3 La at 2.42–2.72 Å
O ×2 at 0.6973 0.7873 0.4557; neighbours 1 Rh at 1.97 Å, 1 Zn at 2.08 Å, 3 La at 2.44–2.74 Å
O ×2 at 0.2107 0.7018 0.5435; neighbours 1 Rh at 2.04 Å, 1 Zn at 2.12 Å, 3 La at 2.41–2.70 Å
O ×2 at 0.2979 0.2087 0.9534; neighbours 1 Cu at 2.01 Å, 1 Rh at 2.04 Å, 3 La at 2.42–2.75 Å
Volume 245.5 Å³ per formula unit, formation energy -4666 kJ/mol

Mn2CrGa3S8
Space group Cm (No. 8), 28 atoms in the conventional cell
Cell: a = 24.120 Å, b = 3.623 Å, c = 6.495 Å, β = 94.55 °
Mn ×2 at 0.1513 0.5000 0.8915; neighbours 4 S at 2.32–2.47 Å
Mn ×2 at 0.1522 0.0000 0.3888; neighbours 4 S at 2.32–2.47 Å
Cr ×2 at 0.3464 0.0000 0.1055; neighbours 4 S at 2.28–2.36 Å
Ga ×2 at 0.4986 0.5000 0.0053; neighbours 6 S at 2.44–2.58 Å
Ga ×2 at 0.4982 0.0000 0.4982; neighbours 6 S at 2.43–2.54 Å
Ga ×2 at 0.3489 0.5000 0.6071; neighbours 4 S at 2.25–2.28 Å
S ×2 at 0.3128 0.0000 0.4374; neighbours 2 Ga at 2.26 Å, 1 Cr at 2.36 Å
S ×2 at 0.3141 0.5000 0.9181; neighbours 1 Ga at 2.25 Å, 2 Cr at 2.28 Å
S ×2 at 0.1912 0.0000 0.0722; neighbours 3 Mn at 2.32 Å
S ×2 at 0.1896 0.5000 0.5733; neighbours 3 Mn at 2.32 Å
S ×2 at 0.4424 0.0000 0.1500; neighbours 1 Cr at 2.31 Å, 3 Ga at 2.49–2.54 Å
S ×2 at 0.4438 0.5000 0.6482; neighbours 4 Ga at 2.28–2.58 Å
S ×2 at 0.0495 0.0000 0.3505; neighbours 3 Ga at 2.43–2.47 Å, 1 Mn at 2.47 Å
S ×2 at 0.0487 0.5000 0.8500; neighbours 3 Ga at 2.44–2.50 Å, 1 Mn at 2.47 Å
Volume 282.9 Å³ per formula unit, formation energy -1015 kJ/mol

LiNiP3O9
Space group Cc (No. 9), 56 atoms in the conventional cell
Cell: a = 10.995 Å, b = 6.523 Å, c = 9.566 Å, β = 90.05 °
Li ×4 at 0.6569 0.1433 0.4721; neighbours 3 O at 1.90–2.05 Å
Ni ×4 at 0.3367 0.0033 0.5019; neighbours 6 O at 2.00–2.12 Å
P ×4 at 0.4772 0.2414 0.2545; neighbours 4 O at 1.47–1.58 Å
P ×4 at 0.3792 0.3375 0.7557; neighbours 4 O at 1.48–1.59 Å
P ×4 at 0.1427 0.0954 0.2459; neighbours 4 O at 1.47–1.58 Å
O ×4 at 0.8792 0.0809 0.7533; neighbours 2 P at 1.58 Å
O ×4 at 0.6017 0.3627 0.2434; neighbours 2 P at 1.58 Å
O ×4 at 0.5198 0.2840 0.7700; neighbours 2 P at 1.58 Å
O ×4 at 0.4634 0.1140 0.1282; neighbours 1 P at 1.47 Å, 1 Ni at 2.00 Å
O ×4 at 0.4835 0.1363 0.3935; neighbours 1 P at 1.50 Å, 1 Li at 2.05 Å, 1 Ni at 2.11 Å
O ×4 at 0.3297 0.2633 0.6214; neighbours 1 P at 1.48 Å, 1 Ni at 2.05 Å
O ×4 at 0.3187 0.2732 0.8883; neighbours 1 P at 1.49 Å, 1 Li at 2.03 Å, 1 Ni at 2.11 Å
O ×4 at 0.2214 0.1346 0.3675; neighbours 1 P at 1.47 Å, 1 Ni at 2.00 Å
O ×4 at 0.1902 0.1469 0.1040; neighbours 1 P at 1.49 Å, 1 Li at 1.90 Å, 1 Ni at 2.12 Å
Volume 171.5 Å³ per formula unit, formation energy -3136 kJ/mol